Relaxed crystal structures (computed, ±3 kJ/mol per atom)

Mn4P6O21
Space group P-1 (No. 2), 124 atoms in the conventional cell
Cell: a = 7.420 Å, b = 9.392 Å, c = 21.177 Å, α = 89.87 °, β = 87.02 °, γ = 88.90 °
Mn: neighbours 6 O at 1.83–2.62 Å
P: neighbours 4 O at 1.48–1.61 Å
O: neighbours 1 to 2 P at 1.48–1.61 Å, 0 to 2 Mn at 1.83–2.62 Å
Volume 368.4 Å³ per formula unit, formation energy -6986 kJ/mol

---

Mn3P4O14
Space group P2_1/c (No. 14), 84 atoms in the conventional cell
Cell: a = 10.204 Å, b = 8.711 Å, c = 15.555 Å, β = 127.86 °
Mn ×4 at 0.1377 0.2258 0.2499; neighbours 6 O at 2.07–2.21 Å
Mn ×4 at 0.8832 0.2455 0.5102; neighbours 6 O at 1.86–2.42 Å
Mn ×4 at 0.3755 0.2489 0.9908; neighbours 6 O at 1.86–2.37 Å
P ×4 at 0.2812 0.0622 0.1325; neighbours 4 O at 1.51–1.60 Å
P ×4 at 0.5094 0.0573 0.3782; neighbours 4 O at 1.48–1.59 Å
P ×4 at 0.7517 0.0780 0.1262; neighbours 4 O at 1.46–1.59 Å
P ×4 at 0.9759 0.0790 0.3627; neighbours 4 O at 1.49–1.60 Å
O ×4 at 0.4448 0.0466 0.2558; neighbours 2 P at 1.59 Å
O ×4 at 0.7475 0.0972 0.9146; neighbours 1 P at 1.51 Å, 1 Mn at 1.86 Å
O ×4 at 0.5148 0.0991 0.5902; neighbours 1 P at 1.52 Å, 1 Mn at 1.86 Å
O ×4 at 0.0310 0.0953 0.6250; neighbours 1 P at 1.54 Å, 2 Mn at 1.97–2.19 Å
O ×4 at 0.2266 0.0966 0.8763; neighbours 1 P at 1.54 Å, 2 Mn at 1.98–2.21 Å
O ×4 at 0.8065 0.1123 0.2445; neighbours 2 P at 1.59 Å
O ×4 at 0.5808 0.1298 0.0442; neighbours 1 P at 1.46 Å, 1 Mn at 2.00 Å
O ×4 at 0.9661 0.1756 0.4377; neighbours 1 P at 1.49 Å, 1 Mn at 1.88 Å
O ×4 at 0.3246 0.1780 0.0815; neighbours 1 P at 1.51 Å, 1 Mn at 1.88 Å
O ×4 at 0.6866 0.1031 0.4459; neighbours 1 P at 1.48 Å, 1 Mn at 2.02 Å
O ×4 at 0.8799 0.1661 0.1241; neighbours 1 P at 1.53 Å, 2 Mn at 1.95–2.17 Å
O ×4 at 0.1203 0.1215 0.3642; neighbours 1 P at 1.51 Å, 2 Mn at 2.10–2.37 Å
O ×4 at 0.1413 0.1166 0.1330; neighbours 1 P at 1.51 Å, 2 Mn at 2.07–2.42 Å
O ×4 at 0.3914 0.1715 0.3753; neighbours 1 P at 1.54 Å, 2 Mn at 2.02–2.13 Å
Volume 272.9 Å³ per formula unit, formation energy -4825 kJ/mol

---

Mn3P4O16
Space group P1 (No. 1), 69 atoms in the conventional cell
Cell: a = 7.295 Å, b = 8.605 Å, c = 12.605 Å, α = 86.94 °, β = 89.29 °, γ = 89.69 °
Mn: neighbours 5 to 6 O at 1.78–2.16 Å
P: neighbours 4 O at 1.44–1.65 Å
O: neighbours 1 P at 1.44–1.65 Å, 0 to 2 Mn at 1.78–2.16 Å
Volume 263.4 Å³ per formula unit, formation energy -4498 kJ/mol

---

MnP2O8
Space group C2/c (No. 15), 44 atoms in the conventional cell
Cell: a = 8.817 Å, b = 4.734 Å, c = 13.232 Å, β = 107.03 °
Mn ×4 at 0.5000 0.5000 0.5000; neighbours 6 O at 1.86–1.88 Å
P ×8 at 0.6277 0.0368 0.8898; neighbours 4 O at 1.50–1.62 Å
O ×8 at 0.5290 0.3025 0.8842; neighbours 1 P at 1.52 Å, 1 Mn at 1.88 Å
O ×8 at 0.5869 0.0851 0.2708; neighbours 1 O at 1.47 Å, 1 P at 1.62 Å
O ×8 at 0.5947 0.1825 0.4625; neighbours 1 P at 1.50 Å, 1 Mn at 1.86 Å
O ×8 at 0.8017 0.1117 0.9122; neighbours 1 P at 1.52 Å, 1 Mn at 1.87 Å
Volume 132.0 Å³ per formula unit, formation energy -2018 kJ/mol

---

Mn5P8O28
Space group P-1 (No. 2), 82 atoms in the conventional cell
Cell: a = 9.479 Å, b = 10.367 Å, c = 12.098 Å, α = 79.05 °, β = 72.14 °, γ = 66.19 °
Mn ×2 at 0.1763 0.0120 0.7461; neighbours 5 O at 1.82–2.12 Å
Mn ×2 at 0.6068 0.3380 0.6395; neighbours 5 O at 1.85–2.03 Å
Mn ×2 at 0.2412 0.2413 0.5685; neighbours 6 O at 1.87–2.27 Å
Mn ×2 at 0.5937 0.2836 0.1202; neighbours 6 O at 1.83–1.99 Å
Mn ×2 at 0.2158 0.2428 0.0707; neighbours 6 O at 1.88–2.68 Å
P ×2 at 0.6689 0.8192 0.6878; neighbours 4 O at 1.51–1.59 Å
P ×2 at 0.2656 0.5299 0.5936; neighbours 4 O at 1.50–1.59 Å
P ×2 at 0.9048 0.2676 0.7431; neighbours 4 O at 1.50–1.60 Å
P ×2 at 0.6299 0.0860 0.5236; neighbours 4 O at 1.49–1.60 Å
P ×2 at 0.6528 0.8100 0.1882; neighbours 4 O at 1.47–1.61 Å
P ×2 at 0.2731 0.5256 0.0927; neighbours 4 O at 1.49–1.58 Å
P ×2 at 0.8611 0.2713 0.2240; neighbours 4 O at 1.49–1.58 Å
P ×2 at 0.6537 0.0484 0.0365; neighbours 4 O at 1.49–1.59 Å
O ×2 at 0.0846 0.8885 0.7443; neighbours 1 P at 1.53 Å, 1 Mn at 1.82 Å
O ×2 at 0.4683 0.2511 0.7479; neighbours 1 P at 1.47 Å, 1 Mn at 1.92 Å
O ×2 at 0.1496 0.6649 0.6642; neighbours 2 P at 1.58–1.59 Å
O ×2 at 0.2748 0.1491 0.7313; neighbours 1 P at 1.55 Å, 2 Mn at 1.95–2.08 Å
O ×2 at 0.4264 0.4942 0.6149; neighbours 1 P at 1.51 Å, 1 Mn at 1.88 Å
O ×2 at 0.7163 0.1708 0.5390; neighbours 1 P at 1.49 Å, 1 Mn at 2.03 Å
O ×2 at 0.6129 0.9797 0.6370; neighbours 2 P at 1.59 Å
O ×2 at 0.7487 0.2676 0.7384; neighbours 1 P at 1.50 Å, 1 Mn at 1.91 Å
O ×2 at 0.1965 0.4174 0.6370; neighbours 1 P at 1.50 Å, 1 Mn at 1.98 Å
O ×2 at 0.2650 0.5751 0.4660; neighbours 1 P at 1.53 Å, 1 Mn at 1.85 Å
O ×2 at 0.4631 0.1805 0.5130; neighbours 1 P at 1.52 Å, 1 Mn at 1.87 Å
O ×2 at 0.7756 0.7291 0.5878; neighbours 1 P at 1.51 Å, 1 Mn at 1.90 Å
O ×2 at 0.0232 0.2665 0.6253; neighbours 1 P at 1.52 Å, 1 Mn at 1.89 Å
O ×2 at 0.2814 0.0081 0.5787; neighbours 1 P at 1.53 Å, 2 Mn at 1.96–2.27 Å
O ×2 at 0.4897 0.2023 0.2571; neighbours 1 P at 1.53 Å, 1 Mn at 1.89 Å
O ×2 at 0.0198 0.8544 0.1747; neighbours 1 P at 1.53 Å, 1 Mn at 1.90 Å
O ×2 at 0.1344 0.5879 0.2033; neighbours 2 P at 1.58–1.60 Å
O ×2 at 0.2419 0.1985 0.2233; neighbours 1 P at 1.51 Å, 1 Mn at 1.88 Å
O ×2 at 0.4284 0.4551 0.1328; neighbours 1 P at 1.54 Å, 1 Mn at 1.83 Å
O ×2 at 0.7518 0.0869 0.0996; neighbours 1 P at 1.57 Å, 2 Mn at 1.99–2.12 Å
O ×2 at 0.5595 0.9619 0.1303; neighbours 2 P at 1.59–1.61 Å
O ×2 at 0.2794 0.6554 0.0114; neighbours 1 P at 1.52 Å, 1 Mn at 1.85 Å
O ×2 at 0.6891 0.3275 0.2113; neighbours 1 P at 1.54 Å, 1 Mn at 1.84 Å
O ×2 at 0.5276 0.1963 0.0222; neighbours 1 P at 1.53 Å, 2 Mn at 1.98–2.68 Å
O ×2 at 0.2312 0.4243 0.0488; neighbours 1 P at 1.49 Å, 1 Mn at 1.91 Å
O ×2 at 0.9758 0.3101 0.1222; neighbours 1 P at 1.49 Å, 1 Mn at 2.02 Å
O ×2 at 0.7822 0.7312 0.0893; neighbours 1 P at 1.51 Å, 1 Mn at 1.90 Å
O ×2 at 0.2560 0.0392 0.0649; neighbours 1 P at 1.49 Å, 1 Mn at 2.00 Å
Volume 516.1 Å³ per formula unit, formation energy -9017 kJ/mol

---

MnP2O7
Space group P2_1/c (No. 14), 40 atoms in the conventional cell
Cell: a = 6.988 Å, b = 7.615 Å, c = 9.270 Å, β = 113.41 °
Mn ×2 at 0.0000 0.0000 0.0000; neighbours 6 O at 1.85–1.89 Å
Mn ×2 at 0.5000 0.0000 0.5000; neighbours 6 O at 1.86–1.89 Å
P ×4 at 0.1524 0.7456 0.2914; neighbours 4 O at 1.51–1.59 Å
P ×4 at 0.5666 0.8256 0.8183; neighbours 4 O at 1.52–1.59 Å
O ×4 at 0.2359 0.9020 0.3991; neighbours 1 P at 1.51 Å, 1 Mn at 1.86 Å
O ×4 at 0.0418 0.7944 0.1195; neighbours 1 P at 1.51 Å, 1 Mn at 1.87 Å
O ×4 at 0.9956 0.1350 0.1651; neighbours 1 P at 1.51 Å, 1 Mn at 1.85 Å
O ×4 at 0.6574 0.3792 0.6906; neighbours 2 P at 1.59 Å
O ×4 at 0.7088 0.9667 0.9220; neighbours 1 P at 1.52 Å, 1 Mn at 1.89 Å
O ×4 at 0.5608 0.8210 0.6530; neighbours 1 P at 1.52 Å, 1 Mn at 1.89 Å
O ×4 at 0.6108 0.6410 0.8861; neighbours 1 P at 1.52 Å, 1 Mn at 1.88 Å
Volume 113.2 Å³ per formula unit, formation energy -2164 kJ/mol